Crystal structures (computed, ±0.03 eV/atom)

### NbVO4
Space group Cm (No. 8), 12 atoms in the conventional cell
Cell: a = 10.232 Å, b = 3.869 Å, c = 3.914 Å, β = 111.38 °
Nb ×2 at 0.5017 0.5000 0.0229; neighbours 6 O at 1.91–2.06 Å
V ×2 at 0.7498 0.5000 0.7336; neighbours 6 O at 1.97–2.06 Å
O ×2 at 0.9663 0.5000 0.9582; neighbours 2 Nb at 1.97 Å, 1 V at 2.06 Å
O ×2 at 0.5348 0.5000 0.5353; neighbours 2 Nb at 1.91–2.06 Å, 1 V at 2.05 Å
O ×2 at 0.7931 0.0000 0.7981; neighbours 2 V at 1.98 Å, 1 Nb at 1.99 Å
O ×2 at 0.7081 0.5000 0.2019; neighbours 2 V at 1.97–2.03 Å, 1 Nb at 1.97 Å
Volume 72.1 Å³ per formula unit, formation energy -2.688 eV/atom

### NbVO4
Space group Pna2_1 (No. 33), 24 atoms in the conventional cell
Cell: a = 4.872 Å, b = 11.658 Å, c = 4.502 Å
Nb ×4 at 0.7553 0.4223 0.4961; neighbours 6 O at 1.90–2.08 Å
V ×4 at 0.7540 0.1838 0.9970; neighbours 6 O at 1.96–2.03 Å
O ×4 at 0.5740 0.5589 0.2740; neighbours 1 V at 1.96 Å, 2 Nb at 2.05–2.08 Å
O ×4 at 0.9253 0.5576 0.7352; neighbours 2 Nb at 1.96–2.08 Å, 1 V at 2.02 Å
O ×4 at 0.0801 0.6867 0.2539; neighbours 1 Nb at 1.90 Å, 2 V at 1.96–2.03 Å
O ×4 at 0.4121 0.6895 0.7438; neighbours 1 Nb at 1.91 Å, 2 V at 1.97–2.02 Å
Volume 63.9 Å³ per formula unit, formation energy -2.740 eV/atom

### NbVO5
Space group P2_1/c (No. 14), 56 atoms in the conventional cell
Cell: a = 13.693 Å, b = 5.476 Å, c = 13.696 Å, β = 119.44 °
Nb ×4 at 0.9390 0.2756 0.2942; neighbours 6 O at 1.82–2.15 Å
Nb ×4 at 0.5631 0.7675 0.8598; neighbours 6 O at 1.81–2.15 Å
V ×4 at 0.8483 0.7262 0.9114; neighbours 4 O at 1.66–1.76 Å
V ×4 at 0.6530 0.2396 0.0621; neighbours 4 O at 1.66–1.76 Å
O ×4 at 0.9900 0.9607 0.2628; neighbours 2 Nb at 1.82–1.98 Å
O ×4 at 0.8901 0.5514 0.3510; neighbours 1 V at 1.72 Å, 1 Nb at 1.96 Å
O ×4 at 0.9208 0.7577 0.0523; neighbours 1 V at 1.69 Å, 1 Nb at 2.04 Å
O ×4 at 0.7967 0.2514 0.1624; neighbours 1 V at 1.76 Å, 1 Nb at 1.90 Å
O ×4 at 0.8717 0.4520 0.8751; neighbours 1 V at 1.66 Å, 1 Nb at 2.15 Å
O ×4 at 0.6214 0.9541 0.0011; neighbours 1 V at 1.72 Å, 1 Nb at 1.98 Å
O ×4 at 0.6252 0.4491 0.9646; neighbours 1 V at 1.66 Å, 1 Nb at 2.15 Å
O ×4 at 0.7042 0.7632 0.8644; neighbours 1 V at 1.76 Å, 1 Nb at 1.90 Å
O ×4 at 0.4246 0.7056 0.8747; neighbours 1 V at 1.69 Å, 1 Nb at 2.03 Å
O ×4 at 0.5023 0.0226 0.7645; neighbours 2 Nb at 1.81–2.00 Å
Volume 111.8 Å³ per formula unit, formation energy -2.562 eV/atom

### Nb2WO8
Space group C2/c (No. 15), 44 atoms in the conventional cell
Cell: a = 19.033 Å, b = 5.873 Å, c = 5.019 Å, β = 90.37 °
Nb ×8 at 0.6394 0.6840 0.7568; neighbours 6 O at 1.69–2.60 Å
W ×4 at 0.5000 0.1708 0.7500; neighbours 6 O at 1.77–2.14 Å
O ×8 at 0.5593 0.6446 0.0858; neighbours 1 W at 1.77 Å, 2 Nb at 2.27–2.60 Å
O ×8 at 0.5538 0.8897 0.5705; neighbours 2 W at 1.93–2.14 Å, 1 Nb at 2.23 Å
O ×8 at 0.6706 0.5971 0.4211; neighbours 2 Nb at 1.86–1.94 Å
O ×8 at 0.6914 0.1076 0.3806; neighbours 1 Nb at 1.69 Å
Volume 140.3 Å³ per formula unit, formation energy -2.409 eV/atom

* * *

Crystal structure (±3 kJ/mol per atom)

### YNbO2
Space group I-4m2 (No. 119), 32 atoms in the conventional cell
Cell: a = 6.083 Å, c = 11.676 Å
Y ×8 at 0.5000 0.7420 0.6298; neighbours 6 O at 2.26–2.53 Å
Nb ×8 at 0.0000 0.2674 0.6541; neighbours 4 O at 2.18–2.21 Å, 1 Nb at 2.83 Å
O ×8 at 0.2374 0.0000 0.6534; neighbours 2 Nb at 2.18 Å, 3 Y at 2.26–2.53 Å
O ×8 at 0.0000 0.7202 0.9353; neighbours 2 Nb at 2.21 Å, 3 Y at 2.28–2.38 Å
Volume 54.0 Å³ per formula unit, formation energy -960 kJ/mol